Lowest-energy products of mixtures of solids, 0 K (calculated)

PuS2 + Hf ⟶ HfS + PuS   -2.37 ± 0.3 eV
CdI2 + AsI3: no products of lower energy found
MgS + Mn: no products of lower energy found
CaS + Tl: no products of lower energy found
GdN + Th: no products of lower energy found
3 GeI4 + 4 Cr ⟶ 3 Ge + 4 CrI3   -4.43 ± 0.4 eV
ZnI2 + CoI2: no products of lower energy found
PuO2 + Gd2O3: no products of lower energy found